Relaxed crystal structures (computed, from a machine-learned potential, ±0.04 eV/atom)

### Na3MnB2O6
Space group P2_1/c (No. 14), 48 atoms in the conventional cell
Cell: a = 5.464 Å, b = 9.391 Å, c = 10.978 Å, β = 114.90 °
Na ×4 at 0.9930 0.9463 0.1356; neighbours 6 O at 2.21–3.03 Å
Na ×4 at 0.9526 0.6391 0.1291; neighbours 5 O at 2.21–2.31 Å
Na ×4 at 0.4464 0.9662 0.6227; neighbours 6 O at 2.31–2.82 Å
Mn ×4 at 0.5148 0.2919 0.6206; neighbours 6 O at 1.93–2.56 Å
B ×4 at 0.9623 0.3022 0.1150; neighbours 3 O at 1.36–1.39 Å
B ×4 at 0.4642 0.6453 0.6364; neighbours 3 O at 1.36–1.41 Å
O ×4 at 0.3809 0.3022 0.4269; neighbours 1 B at 1.39 Å, 1 Mn at 1.94 Å, 3 Na at 2.26–2.82 Å
O ×4 at 0.8060 0.6856 0.9054; neighbours 1 B at 1.38 Å, 1 Mn at 1.93 Å, 2 Na at 2.28–2.43 Å
O ×4 at 0.1952 0.9171 0.3914; neighbours 1 B at 1.36 Å, 4 Na at 2.21–2.56 Å, 1 Mn at 2.56 Å
O ×4 at 0.1225 0.6706 0.3592; neighbours 1 B at 1.39 Å, 1 Mn at 1.93 Å, 2 Na at 2.21–2.31 Å
O ×4 at 0.6549 0.2467 0.8112; neighbours 1 B at 1.41 Å, 1 Mn at 1.95 Å, 3 Na at 2.23–2.53 Å
O ×4 at 0.5800 0.0047 0.8521; neighbours 1 B at 1.36 Å, 1 Mn at 2.12 Å, 3 Na at 2.33–3.03 Å
Volume 127.7 Å³ per formula unit, formation energy −2.348 eV/atom

---

### LiFePO4
Space group Pca2_1 (No. 29), 56 atoms in the conventional cell
Cell: a = 9.950 Å, b = 4.997 Å, c = 13.557 Å
Li ×4 at 0.0295 0.9325 0.5039; neighbours 4 O at 1.93–1.98 Å
Li ×4 at 0.2172 0.5459 0.7485; neighbours 4 O at 1.95–1.97 Å
Fe ×4 at 0.0290 0.0564 0.7545; neighbours 4 O at 1.99–2.03 Å
Fe ×4 at 0.2135 0.5515 0.0004; neighbours 4 O at 2.00 Å
P ×4 at 0.0353 0.4373 0.3754; neighbours 4 O at 1.53 Å
P ×4 at 0.2188 0.0443 0.1284; neighbours 4 O at 1.53 Å
O ×4 at 0.9954 0.8645 0.8808; neighbours 1 P at 1.54 Å, 1 Li at 1.97 Å, 1 Fe at 1.99 Å
O ×4 at 0.9729 0.5721 0.4668; neighbours 1 P at 1.54 Å, 1 Li at 1.95 Å, 1 Fe at 2.01 Å
O ×4 at 0.0298 0.4529 0.7808; neighbours 1 P at 1.54 Å, 1 Li at 1.97 Å, 1 Fe at 2.01 Å
O ×4 at 0.0676 0.9788 0.1270; neighbours 1 P at 1.54 Å, 1 Li at 1.98 Å, 1 Fe at 1.99 Å
O ×4 at 0.1866 0.4945 0.3735; neighbours 1 P at 1.53 Å, 1 Li at 1.96 Å, 1 Fe at 2.01 Å
O ×4 at 0.2182 0.9155 0.5363; neighbours 1 P at 1.54 Å, 1 Li at 1.93 Å, 1 Fe at 2.00 Å
O ×4 at 0.2821 0.9289 0.2225; neighbours 1 P at 1.53 Å, 1 Li at 1.95 Å, 1 Fe at 2.03 Å
O ×4 at 0.2425 0.3478 0.1266; neighbours 1 P at 1.54 Å, 1 Li at 1.97 Å, 1 Fe at 2.01 Å
Volume 84.3 Å³ per formula unit, formation energy −2.346 eV/atom

---

### AlWO4
Space group C2/m (No. 12), 24 atoms in the conventional cell
Cell: a = 9.066 Å, b = 5.722 Å, c = 4.536 Å, β = 92.19 °
Al ×4 at 0.7612 0.5000 0.4889; neighbours 6 O at 1.87–1.91 Å
W ×4 at 0.0000 0.2281 0.0000; neighbours 6 O at 1.90–2.02 Å, 1 W at 2.61 Å
O ×4 at 0.0973 0.5000 0.7998; neighbours 1 Al at 1.87 Å, 2 W at 2.02 Å
O ×4 at 0.3849 0.5000 0.2218; neighbours 1 Al at 1.90 Å, 2 W at 1.97 Å
O ×8 at 0.1504 0.7543 0.3022; neighbours 2 Al at 1.90 Å, 1 W at 1.90 Å
Volume 58.8 Å³ per formula unit, formation energy −2.726 eV/atom

---

### Mg3Al2Ge3O12
Space group Ia-3d (No. 230), 160 atoms in the conventional cell
Cell: a = 11.688 Å
Mg ×24 at 0.3750 0.0000 0.7500; neighbours 8 O at 2.22–2.35 Å
Al ×16 at 0.7500 0.2500 0.2500; neighbours 6 O at 1.89 Å
Ge ×24 at 0.7500 0.3750 0.5000; neighbours 4 O at 1.74 Å
O ×96 at 0.9475 0.1502 0.4723; neighbours 1 Ge at 1.74 Å, 1 Al at 1.89 Å, 2 Mg at 2.22–2.35 Å
Volume 199.6 Å³ per formula unit, formation energy −2.730 eV/atom

---

### Mg6FeBiO8
Space group P1 (No. 1), 16 atoms in the conventional cell
Cell: a = 4.107 Å, b = 4.108 Å, c = 11.109 Å, α = 98.46 °, β = 91.99 °, γ = 90.18 °
Mg ×1 at 0.0212 0.0333 0.4832; neighbours 6 O at 2.05–2.22 Å
Mg ×1 at 0.5212 0.5301 0.4808; neighbours 6 O at 2.00–2.20 Å
Mg ×1 at 0.5413 0.1048 0.6721; neighbours 5 O at 2.05–2.07 Å
Mg ×1 at 0.4989 0.9502 0.2849; neighbours 6 O at 2.05–2.18 Å
Mg ×1 at 0.0371 0.6109 0.6745; neighbours 5 O at 2.05–2.09 Å
Mg ×1 at 0.0050 0.4568 0.2850; neighbours 6 O at 2.05–2.19 Å
Fe ×1 at 0.9504 0.9112 0.0940; neighbours 5 O at 1.93–2.19 Å
Bi ×1 at 0.3202 0.4678 0.9453; neighbours 2 O at 2.17 Å
O ×1 at 0.0410 0.1117 0.6793; neighbours 5 Mg at 2.05–2.15 Å
O ×1 at 0.0006 0.9531 0.2808; neighbours 5 Mg at 2.05–2.22 Å, 1 Fe at 2.06 Å
O ×1 at 0.5389 0.6094 0.6808; neighbours 5 Mg at 2.05–2.20 Å
O ×1 at 0.5056 0.4561 0.2982; neighbours 5 Mg at 2.00–2.06 Å
O ×1 at 0.4812 0.8631 0.0867; neighbours 2 Fe at 1.93–2.19 Å, 1 Bi at 2.17 Å, 1 Mg at 2.18 Å
O ×1 at 0.5213 0.0313 0.4836; neighbours 6 Mg at 2.05–2.18 Å
O ×1 at 0.9945 0.3767 0.0869; neighbours 2 Fe at 1.93–2.19 Å, 1 Bi at 2.17 Å, 1 Mg at 2.18 Å
O ×1 at 0.0216 0.5335 0.4840; neighbours 6 Mg at 2.05–2.19 Å
Volume 185.3 Å³ per formula unit, formation energy −2.458 eV/atom

---

### K4ThMo4O16
Space group I4_1/a (No. 88), 100 atoms in the conventional cell, origin choice 2
Cell: a = 11.573 Å, c = 12.993 Å
K ×16 at 0.0963 0.4879 0.8563; neighbours 7 O at 2.65–3.20 Å
Th ×4 at 0.0000 0.7500 0.3750; neighbours 8 O at 2.38–2.44 Å
Mo ×16 at 0.4089 0.5711 0.8846; neighbours 4 O at 1.73–1.81 Å
O ×16 at 0.4301 0.3583 0.7320; neighbours 1 Mo at 1.80 Å, 1 Th at 2.38 Å, 1 K at 2.70 Å
O ×16 at 0.2076 0.4083 0.3016; neighbours 1 Mo at 1.74 Å, 3 K at 2.66–3.20 Å
O ×16 at 0.0346 0.0967 0.3160; neighbours 1 Mo at 1.73 Å, 2 K at 2.65–2.67 Å
O ×16 at 0.5912 0.5734 0.0626; neighbours 1 Mo at 1.81 Å, 1 Th at 2.44 Å, 1 K at 2.93 Å
Volume 435.1 Å³ per formula unit, formation energy −2.428 eV/atom

---

### ZnLa3AlS7
Space group P6_3 (No. 173), 24 atoms in the conventional cell
Cell: a = 10.246 Å, c = 5.990 Å
La ×6 at 0.1352 0.3745 0.7540; neighbours 8 S at 2.85–3.31 Å
Al ×2 at 0.3333 0.6667 0.1728; neighbours 4 S at 2.21–2.25 Å
Zn ×2 at 0.0000 0.0000 0.3063; neighbours 3 S at 2.26 Å
S ×6 at 0.0908 0.2504 0.2738; neighbours 1 Zn at 2.26 Å, 4 La at 2.97–3.31 Å
S ×6 at 0.4151 0.5186 0.0262; neighbours 1 Al at 2.25 Å, 3 La at 2.85–3.01 Å
S ×2 at 0.3333 0.6667 0.5412; neighbours 1 Al at 2.21 Å, 3 La at 2.94 Å
Volume 272.3 Å³ per formula unit, formation energy −2.017 eV/atom

---

### Na2La2PtO6
Space group C2 (No. 5), 44 atoms in the conventional cell
Cell: a = 9.435 Å, b = 9.337 Å, c = 6.653 Å, β = 91.55 °
Na ×2 at 0.0000 0.7460 0.0000; neighbours 6 O at 2.34–2.37 Å
Na ×2 at 0.0000 0.2586 0.5000; neighbours 6 O at 2.32–2.39 Å
Na ×4 at 0.8252 0.4292 0.8561; neighbours 8 O at 2.47–2.92 Å
La ×4 at 0.1775 0.5648 0.6484; neighbours 8 O at 2.36–2.83 Å
La ×2 at 0.0000 0.1232 0.0000; neighbours 8 O at 2.48–2.59 Å
La ×2 at 0.0000 0.8906 0.5000; neighbours 8 O at 2.42–2.67 Å
Pt ×4 at 0.7540 0.7476 0.7548; neighbours 6 O at 2.01–2.06 Å
O ×4 at 0.3761 0.4256 0.8173; neighbours 1 Pt at 2.06 Å, 2 Na at 2.36–2.92 Å, 3 La at 2.46–2.52 Å
O ×4 at 0.9388 0.6454 0.6865; neighbours 1 Pt at 2.05 Å, 2 Na at 2.34–2.56 Å, 3 La at 2.40–2.67 Å
O ×4 at 0.7600 0.6830 0.0478; neighbours 1 Pt at 2.04 Å, 2 La at 2.36–2.53 Å, 3 Na at 2.37–2.77 Å
O ×4 at 0.7552 0.3154 0.5331; neighbours 1 Pt at 2.02 Å, 2 Na at 2.39–2.47 Å, 3 La at 2.51–2.71 Å
O ×4 at 0.9269 0.3527 0.1911; neighbours 1 Pt at 2.01 Å, 3 Na at 2.32–2.51 Å, 2 La at 2.47–2.59 Å
O ×4 at 0.3680 0.5784 0.3283; neighbours 1 Pt at 2.02 Å, 2 Na at 2.37–2.58 Å, 3 La at 2.42–2.83 Å
Volume 146.5 Å³ per formula unit, formation energy −2.423 eV/atom